# Crystal structures (computed, from a machine-learned potential, ±5 kJ/mol per atom)

### U2Te2O
Space group Amm2 (No. 38), 10 atoms in the conventional cell
Cell: a = 3.940 Å, b = 4.758 Å, c = 14.775 Å
U ×2 at 0.0000 0.5000 0.1013
U ×2 at 0.5000 0.0000 0.3729
Te ×2 at 0.0000 0.5000 0.3494
Te ×2 at 0.5000 0.0000 0.1612
O ×2 at 0.5000 0.5000 0.0158
Volume 138.5 Å³ per formula unit, formation energy -829 kJ/mol

### Dy4Fe
Space group I4_1/amd (No. 141), 20 atoms in the conventional cell, origin choice 2
Cell: a = 8.282 Å, c = 7.874 Å
Dy ×16 at 0.5000 0.5474 0.2084
Fe ×4 at 0.0000 0.2500 0.3750
Volume 135.0 Å³ per formula unit, formation energy 21 kJ/mol

### NdPtGe
Space group C2/m (No. 12), 12 atoms in the conventional cell
Cell: a = 10.458 Å, b = 4.350 Å, c = 7.200 Å, β = 132.31 °
Nd ×4 at 0.9488 0.5000 0.1856
Ge ×4 at 0.6605 0.5000 0.5906
Pt ×4 at 0.8220 0.0000 0.7771
Volume 60.6 Å³ per formula unit, formation energy -315 kJ/mol

### YRh2
Space group Fd-3m (No. 227), 24 atoms in the conventional cell, origin choice 2
Cell: a = 7.469 Å
Y ×8 at 0.3750 0.3750 0.3750
Rh ×16 at 0.5000 0.2500 0.7500
Volume 52.1 Å³ per formula unit, formation energy -208 kJ/mol